# Relaxed crystal structures (computed, from a machine-learned potential, ±0.05 eV per atom)

AgAl4InTe8
Space group C2 (No. 5), 28 atoms in the conventional cell
Cell: a = 8.614 Å, b = 11.737 Å, c = 8.618 Å, β = 90.24 °
Al ×2 at 0.0000 0.9873 0.5000; neighbours 4 Te at 2.56–2.66 Å
Al ×2 at 0.0000 0.5130 0.0000; neighbours 4 Te at 2.57–2.68 Å
Al ×4 at 0.7603 0.7507 0.7549; neighbours 4 Te at 2.57–2.67 Å
In ×2 at 0.0000 0.5036 0.5000; neighbours 4 Te at 2.79 Å
Ag ×2 at 0.0000 0.9962 0.0000; neighbours 4 Te at 2.75 Å
Te ×4 at 0.2448 0.6379 0.9878; neighbours 2 Al at 2.57 Å, 1 Ag at 2.76 Å
Te ×4 at 0.7316 0.6371 0.4881; neighbours 2 Al at 2.66 Å, 1 In at 2.79 Å
Te ×4 at 0.9814 0.8598 0.2591; neighbours 2 Al at 2.56 Å, 1 Ag at 2.75 Å
Te ×4 at 0.9917 0.3645 0.7641; neighbours 2 Al at 2.67 Å, 1 In at 2.80 Å
Volume 435.6 Å³ per formula unit, formation energy -7.17 eV per formula unit

K6Ag5Al11Si13O48
Space group P1 (No. 1), 83 atoms in the conventional cell
Cell: a = 11.993 Å, b = 11.997 Å, c = 12.925 Å, α = 89.57 °, β = 89.48 °, γ = 89.86 °
K: neighbours 4 to 6 O at 2.49–3.40 Å
Al: neighbours 4 O at 1.67–1.80 Å
Si: neighbours 4 O at 1.57–1.68 Å
Ag: neighbours 3 to 4 O at 2.18–2.73 Å
O: neighbours 0 to 2 Si at 1.57–1.68 Å, 0 to 3 K at 2.49–3.40 Å, 0 to 1 Ag at 2.18–2.73 Å, 0 to 2 Al at 1.67–1.80 Å
Volume 1859.5 Å³ per formula unit, formation energy -232.35 eV per formula unit

LaAg2Al
Space group Fm-3m (No. 225), 16 atoms in the conventional cell
Cell: a = 7.028 Å
La ×4 at 0.0000 0.0000 0.0000; neighbours 8 Ag at 3.04 Å, 6 Al at 3.51 Å, 12 La at 4.97 Å
Al ×4 at 0.0000 0.5000 0.0000; neighbours 8 Ag at 3.04 Å, 6 La at 3.51 Å
Ag ×8 at 0.2500 0.2500 0.7500; neighbours 4 Al at 3.04 Å, 4 La at 3.04 Å, 6 Ag at 3.51 Å
Volume 86.8 Å³ per formula unit, formation energy -1.02 eV per formula unit
Same arrangement of atoms: TbLuRh2, MgLuRh2, MgTmPt2, SmRh2Ga


# Relaxed crystal structures (±1.2 kcal/mol per atom)

### LaAg3Al2
Space group Cmmm (No. 65), 12 atoms in the conventional cell
Cell: a = 5.448 Å, b = 9.734 Å, c = 4.478 Å
La ×2 at 0.0000 0.5000 0.0000; neighbours 10 Ag at 3.15–3.53 Å, 8 Al at 3.58 Å, 2 La at 4.48 Å
Al ×4 at 0.2500 0.2500 0.5000; neighbours 6 Ag at 2.72–2.79 Å, 2 Al at 2.72 Å, 4 La at 3.58 Å
Ag ×4 at 0.5000 0.3237 0.0000; neighbours 4 Al at 2.72 Å, 5 Ag at 2.82–3.43 Å, 3 La at 3.15–3.22 Å
Ag ×2 at 0.0000 0.0000 0.5000; neighbours 4 Al at 2.79 Å, 4 Ag at 2.82 Å, 4 La at 3.53 Å
Volume 118.7 Å³ per formula unit, formation energy -46 kcal/mol

---

### LiAg2Al
Space group Fm-3m (No. 225), 16 atoms in the conventional cell
Cell: a = 6.260 Å
Li ×4 at 0.5000 0.5000 0.5000; neighbours 8 Ag at 2.71 Å
Al ×4 at 0.0000 0.0000 0.0000; neighbours 8 Ag at 2.71 Å
Ag ×8 at 0.7500 0.7500 0.2500; neighbours 4 Al at 2.71 Å, 4 Li at 2.71 Å, 6 Ag at 3.13 Å
Volume 61.3 Å³ per formula unit, formation energy -19 kcal/mol

---

### Mg16AgAl12
Space group Cm (No. 8), 58 atoms in the conventional cell
Cell: a = 10.447 Å, b = 14.622 Å, c = 9.057 Å, β = 124.66 °
Mg ×2 at 0.6364 0.0000 0.6653; neighbours 4 Al at 3.00–3.16 Å, 1 Ag at 3.04 Å, 5 Mg at 3.06–3.27 Å
Mg ×2 at 0.9975 0.0000 0.9962; neighbours 4 Mg at 3.11–3.22 Å, 12 Al at 3.13–3.23 Å
Mg ×2 at 0.0054 0.0000 0.3449; neighbours 4 Mg at 3.02–3.11 Å, 6 Al at 3.04–3.08 Å, 1 Ag at 3.07 Å
Mg ×2 at 0.6918 0.0000 0.2944; neighbours 5 Al at 2.92–3.14 Å, 7 Mg at 3.04–3.12 Å
Mg ×4 at 0.4596 0.8672 0.9930; neighbours 5 Al at 2.84–3.07 Å, 6 Mg at 3.05–3.25 Å, 1 Ag at 3.14 Å
Mg ×4 at 0.5593 0.8444 0.4003; neighbours 5 Al at 2.85–3.21 Å, 7 Mg at 3.06–3.23 Å
Mg ×4 at 0.6575 0.3414 0.6028; neighbours 5 Al at 2.85–3.19 Å, 1 Ag at 2.89 Å, 7 Mg at 3.02–3.47 Å
Mg ×4 at 0.6751 0.3246 0.9961; neighbours 5 Mg at 3.04–3.47 Å, 6 Al at 3.07–3.10 Å
Mg ×4 at 0.4869 0.8085 0.6873; neighbours 5 Al at 2.85–3.21 Å, 7 Mg at 3.04–3.27 Å, 1 Ag at 3.12 Å
Mg ×4 at 0.3037 0.2995 0.3202; neighbours 5 Al at 2.88–3.09 Å, 7 Mg at 3.04–3.25 Å
Al ×2 at 0.1833 0.0000 0.8162; neighbours 3 Al at 2.69–2.75 Å, 1 Ag at 2.71 Å, 7 Mg at 2.93–3.17 Å
Al ×2 at 0.3667 0.0000 0.1766; neighbours 3 Al at 2.69–2.73 Å, 8 Mg at 2.92–3.22 Å
Al ×4 at 0.7339 0.9082 0.0111; neighbours 3 Al at 2.68–2.73 Å, 7 Mg at 2.84–3.14 Å
Al ×4 at 0.2765 0.9065 0.3638; neighbours 3 Al at 2.68–2.74 Å, 1 Ag at 2.78 Å, 7 Mg at 2.85–3.23 Å
Al ×4 at 0.4067 0.4061 0.6363; neighbours 3 Al at 2.67–2.75 Å, 7 Mg at 2.88–3.21 Å
Al ×4 at 0.3198 0.3139 0.8200; neighbours 3 Al at 2.67–2.74 Å, 8 Mg at 2.85–3.21 Å
Al ×4 at 0.5072 0.3134 0.1881; neighbours 3 Al at 2.68–2.74 Å, 8 Mg at 2.85–3.21 Å
Ag ×2 at 0.3474 0.0000 0.6684; neighbours 3 Al at 2.71–2.78 Å, 8 Mg at 2.89–3.14 Å
Volume 569.0 Å³ per formula unit, formation energy -24 kcal/mol

---

### Mg17AgAl11
Space group Cm (No. 8), 58 atoms in the conventional cell
Cell: a = 10.470 Å, b = 14.727 Å, c = 9.074 Å, β = 125.13 °
Mg ×2 at 0.6541 0.0000 0.6556; neighbours 7 Mg at 3.03–3.52 Å, 6 Al at 3.07–3.10 Å
Mg ×2 at 0.3946 0.0000 0.7130; neighbours 1 Ag at 2.83 Å, 4 Al at 2.97–3.18 Å, 7 Mg at 3.05–3.14 Å
Mg ×2 at 0.9991 0.0000 0.3422; neighbours 6 Mg at 3.03–3.51 Å, 6 Al at 3.07–3.09 Å
Mg ×2 at 0.6856 0.0000 0.2901; neighbours 5 Al at 2.87–3.18 Å, 8 Mg at 3.03–3.52 Å
Mg ×2 at 0.9996 0.0000 0.9974; neighbours 4 Mg at 3.10–3.13 Å, 11 Al at 3.17–3.21 Å, 1 Ag at 3.18 Å
Mg ×4 at 0.4573 0.8593 0.9994; neighbours 4 Al at 2.88–3.11 Å, 7 Mg at 3.02–3.17 Å, 1 Ag at 3.08 Å
Mg ×4 at 0.1584 0.8442 0.6060; neighbours 4 Al at 2.87–3.21 Å, 1 Ag at 2.92 Å, 8 Mg at 3.03–3.49 Å
Mg ×4 at 0.5577 0.8415 0.3992; neighbours 5 Al at 2.87–3.16 Å, 7 Mg at 3.03–3.15 Å
Mg ×4 at 0.1718 0.8288 0.9983; neighbours 5 Mg at 3.02–3.49 Å, 1 Ag at 3.05 Å, 5 Al at 3.06–3.09 Å
Mg ×4 at 0.8014 0.8016 0.3151; neighbours 5 Al at 2.89–3.16 Å, 8 Mg at 3.05–3.51 Å
Mg ×4 at 0.4841 0.8008 0.6836; neighbours 5 Al at 2.88–3.14 Å, 8 Mg at 3.03–3.52 Å
Al ×2 at 0.3683 0.0000 0.1814; neighbours 1 Ag at 2.66 Å, 2 Al at 2.75 Å, 8 Mg at 2.87–3.20 Å
Al ×4 at 0.7230 0.9091 0.9995; neighbours 3 Al at 2.68–2.75 Å, 8 Mg at 2.88–3.20 Å
Al ×4 at 0.4086 0.4077 0.6339; neighbours 2 Al at 2.69–2.72 Å, 1 Ag at 2.77 Å, 8 Mg at 2.89–3.17 Å
Al ×4 at 0.2748 0.9069 0.3665; neighbours 3 Al at 2.69–2.75 Å, 8 Mg at 2.88–3.21 Å
Al ×4 at 0.5018 0.3166 0.1841; neighbours 3 Al at 2.69–2.76 Å, 8 Mg at 2.87–3.21 Å
Al ×4 at 0.8156 0.8163 0.8129; neighbours 3 Al at 2.69–2.76 Å, 8 Mg at 2.87–3.18 Å
Ag ×2 at 0.1907 0.0000 0.8234; neighbours 3 Al at 2.66–2.77 Å, 8 Mg at 2.83–3.18 Å
Volume 572.2 Å³ per formula unit, formation energy -26 kcal/mol